Crystal structures (computed, ±0.05 eV per atom)

Cs2TlCl5O
Space group Pnma (No. 62), 36 atoms in the conventional cell
Cell: a = 14.130 Å, b = 10.812 Å, c = 7.192 Å
Cs ×8 at 0.6367 0.9858 0.1988
Tl ×4 at 0.8822 0.2500 0.2269
Cl ×4 at 0.0085 0.2500 0.4685
Cl ×4 at 0.7378 0.2500 0.4230
Cl ×4 at 0.7283 0.2500 0.9185
Cl ×8 at 0.8937 0.0170 0.1960
O ×4 at 0.8479 0.2500 0.9301
Volume 274.7 Å³ per formula unit, formation energy -12.48 eV per formula unit

Pr5Co2B6
Space group R-3m (No. 166), 39 atoms in the conventional cell
Cell: a = 5.409 Å, c = 24.651 Å
Pr ×6 at 0.6667 0.3333 0.9164
Pr ×6 at 0.0000 0.0000 0.7494
Pr ×3 at 0.0000 0.0000 0.0000
Co ×6 at 0.0000 0.0000 0.8794
B ×18 at 0.9990 0.6657 0.8333
Volume 208.2 Å³ per formula unit, formation energy -6.00 eV per formula unit
Same arrangement of atoms: Nd5Fe2B6